## Crystal structure (computed, ±3 kJ/mol per atom)

### Na6Zn6SiGe2S11O48
Space group P1 (No. 1), 222 atoms in the conventional cell
Cell: a = 8.443 Å, b = 14.641 Å, c = 21.725 Å, α = 90.30 °, β = 90.12 °, γ = 90.03 °
Na: neighbours 6 to 9 O at 2.18–3.04 Å
Zn: neighbours 5 to 6 O at 1.85–2.33 Å
Si: neighbours 4 O at 1.57–1.69 Å
Ge: neighbours 6 O at 1.73–2.01 Å
S: neighbours 4 O at 1.43–1.54 Å
O: neighbours 0 to 1 S at 1.43–1.54 Å, 0 to 1 Zn at 1.85–2.33 Å, 0 to 3 Na at 2.18–3.04 Å, 0 to 1 Si at 1.57–1.69 Å, 0 to 1 Ge at 1.73–2.01 Å
Volume 895.2 Å³ per formula unit, formation energy -13001 kJ/mol